Nd6Fe13G (I4/mcm), G = Zn, Cd and Hg (calculated, from a machine-learned potential, ±5 kJ/mol per atom)

compound   a (Å)  c (Å)   formation energy (kJ/mol)
Nd6Fe13Zn  8.049  22.484  -29
Nd6Fe13Cd  8.055  22.963  -38
Nd6Fe13Hg  8.040  22.842  -110

---

Nd6Fe13R (I4/mcm), R = Cu, Ag and Au

{"compound": "Nd6Fe13Cu", "a (Å)": "8.052", "c (Å)": "22.075", "volume per formula unit (Å³)": "357.8", "R–Nd distance (Å)": "3.02", "formation energy from the elements (kJ/mol)": "8"}
{"compound": "Nd6Fe13Ag", "a (Å)": "8.050", "c (Å)": "22.574", "volume per formula unit (Å³)": "365.7", "R–Nd distance (Å)": "3.17", "formation energy from the elements (kJ/mol)": "-21"}
{"compound": "Nd6Fe13Au", "a (Å)": "8.031", "c (Å)": "22.441", "volume per formula unit (Å³)": "361.8", "R–Nd distance (Å)": "3.12", "formation energy from the elements (kJ/mol)": "-132"}

---

Crystal structures (±0.05 eV/atom)

NdFeOsSi2
Space group I-4m2 (No. 119), 10 atoms in the conventional cell
Cell: a = 4.054 Å, c = 9.991 Å
Nd ×2; neighbours 10 Si at 3.14–3.71 Å, 4 Os at 3.22 Å, 4 Fe at 3.22 Å, 4 Nd at 4.05 Å
Fe ×2; neighbours 4 Si at 2.36 Å, 4 Os at 2.87 Å, 4 Nd at 3.22 Å
Si ×4; neighbours 2 Fe at 2.36 Å, 2 Os at 2.36 Å, 1 Si at 2.57 Å, 5 Nd at 3.14–3.71 Å
Os ×2; neighbours 4 Si at 2.36 Å, 4 Fe at 2.87 Å, 4 Nd at 3.22 Å
Volume 82.1 Å³ per formula unit, formation energy −0.642 eV/atom
Same arrangement of atoms: LaRuIrGe2, CeNiCuSi2, CeRuCuSi2, YNiCuSi2

Nd2Fe12P7
Space group P-6 (No. 174), 21 atoms in the conventional cell
Cell: a = 9.057 Å, c = 3.668 Å
Nd ×1; neighbours 9 P at 2.90–3.72 Å, 12 Fe at 3.01–3.19 Å, 2 Nd at 3.67 Å
Nd ×1; neighbours 9 P at 2.87–3.76 Å, 12 Fe at 3.00–3.54 Å, 2 Nd at 3.67 Å
Fe ×3; neighbours 4 P at 2.29–2.30 Å, 5 Fe at 2.45–2.80 Å, 3 Nd at 3.00–3.19 Å
Fe ×3; neighbours 4 P at 2.14–2.30 Å, 7 Fe at 2.45–2.70 Å, 1 Nd at 3.10 Å
Fe ×3; neighbours 4 P at 2.27–2.34 Å, 5 Fe at 2.61–2.67 Å, 3 Nd at 3.01–3.11 Å
Fe ×3; neighbours 5 P at 2.29–2.55 Å, 9 Fe at 2.62–2.94 Å, 1 Nd at 3.54 Å
P ×3; neighbours 7 Fe at 2.20–2.55 Å, 3 Nd at 2.87–3.72 Å
P ×3; neighbours 7 Fe at 2.29–2.34 Å, 3 Nd at 2.90–3.76 Å
P ×1; neighbours 9 Fe at 2.14–2.50 Å
Volume 260.6 Å³ per formula unit, formation energy −0.637 eV/atom
Same arrangement of atoms: U2Ni12As7, Nd2Ni12As7, Eu2Co12P7

NdRe2Fe10
Space group Immm (No. 71), 26 atoms in the conventional cell
Cell: a = 4.724 Å, b = 8.497 Å, c = 8.698 Å
Nd ×2; neighbours 18 Fe at 3.00–3.26 Å, 2 Re at 3.14 Å, 2 Nd at 4.72 Å
Fe ×4; neighbours 8 Fe at 2.49–2.75 Å, 2 Re at 2.68 Å, 2 Nd at 3.00 Å
Fe ×4; neighbours 8 Fe at 2.43–2.75 Å, 2 Re at 2.61 Å, 2 Nd at 3.12 Å
Fe ×8; neighbours 8 Fe at 2.36–2.64 Å, 2 Re at 2.61 Å, 2 Nd at 3.26 Å
Fe ×4; neighbours 9 Fe at 2.40–2.65 Å, 4 Re at 2.91 Å, 1 Nd at 3.05 Å
Re ×4; neighbours 1 Re at 2.43 Å, 12 Fe at 2.61–2.91 Å, 1 Nd at 3.14 Å
Volume 174.6 Å³ per formula unit, formation energy 0.045 eV/atom

NdFeRu
Space group Imma (No. 74), 12 atoms in the conventional cell
Cell: a = 5.150 Å, b = 5.522 Å, c = 7.434 Å
Nd ×4; neighbours 6 Ru at 3.07–3.10 Å, 6 Fe at 3.08–3.18 Å, 4 Nd at 3.16–3.34 Å
Fe ×4; neighbours 2 Fe at 2.57 Å, 4 Ru at 2.65 Å, 6 Nd at 3.08–3.18 Å
Ru ×4; neighbours 4 Fe at 2.65 Å, 2 Ru at 2.76 Å, 6 Nd at 3.07–3.10 Å
Volume 52.9 Å³ per formula unit, formation energy −0.116 eV/atom

NdFeSb3
Space group Pbcm (No. 57), 60 atoms in the conventional cell
Cell: a = 12.574 Å, b = 6.146 Å, c = 18.282 Å
Nd ×8; neighbours 9 Sb at 3.19–3.41 Å, 2 Fe at 3.33–3.57 Å, 4 Nd at 4.13–4.52 Å
Nd ×4; neighbours 9 Sb at 3.20–3.31 Å, 2 Fe at 3.22 Å, 4 Nd at 4.21–4.46 Å
Fe ×8; neighbours 6 Sb at 2.59–2.68 Å, 1 Fe at 2.61 Å, 2 Nd at 3.22–3.57 Å
Fe ×4; neighbours 6 Sb at 2.58–2.67 Å, 2 Nd at 3.33 Å
Sb ×8; neighbours 4 Sb at 3.04–3.08 Å, 4 Nd at 3.23–3.32 Å
Sb ×8; neighbours 4 Fe at 2.58–2.68 Å, 5 Sb at 3.16–3.33 Å, 1 Nd at 3.41 Å
Sb ×4; neighbours 4 Fe at 2.59 Å, 3 Sb at 2.99–3.30 Å, 1 Nd at 3.21 Å
Sb ×4; neighbours 2 Fe at 2.63 Å, 1 Sb at 2.99 Å, 4 Nd at 3.22–3.31 Å
Sb ×8; neighbours 2 Fe at 2.59–2.61 Å, 4 Nd at 3.19–3.23 Å, 1 Sb at 3.22 Å
Sb ×4; neighbours 4 Sb at 3.04–3.07 Å, 4 Nd at 3.28–3.35 Å
Volume 117.7 Å³ per formula unit, formation energy −0.588 eV/atom

Nd2Fe15Si2
Space group R-3m (No. 166), 57 atoms in the conventional cell
Cell: a = 8.473 Å, c = 12.602 Å
Nd ×6; neighbours 18 Fe at 3.00–3.32 Å, 1 Si at 3.09 Å, 4 Nd at 3.92–4.90 Å
Fe ×9; neighbours 8 Fe at 2.43–2.46 Å, 2 Si at 2.59 Å, 2 Nd at 3.32 Å
Fe ×18; neighbours 9 Fe at 2.46–3.45 Å, 2 Si at 2.81 Å, 2 Nd at 3.00 Å
Fe ×18; neighbours 8 Fe at 2.43–2.64 Å, 1 Si at 2.59 Å, 3 Nd at 3.10–3.23 Å
Si ×6; neighbours 1 Si at 2.51 Å, 12 Fe at 2.59–2.81 Å, 1 Nd at 3.09 Å
Volume 261.2 Å³ per formula unit, formation energy −0.009 eV/atom
Same arrangement of atoms: Sm2Fe15Ga2, Sm2Fe15Si2, Ce2Fe15Ga2, Nd2Fe15Ga2

NdFeSi
Space group Cmcm (No. 63), 12 atoms in the conventional cell
Cell: a = 3.927 Å, b = 10.232 Å, c = 5.285 Å
Nd ×4; neighbours 5 Fe at 2.77–3.11 Å, 6 Si at 3.20–3.24 Å, 6 Nd at 3.37–3.93 Å
Fe ×4; neighbours 4 Si at 2.43 Å, 5 Nd at 2.77–3.11 Å, 2 Fe at 2.87 Å
Si ×4; neighbours 4 Fe at 2.43 Å, 2 Si at 2.64 Å, 6 Nd at 3.20–3.24 Å
Volume 53.1 Å³ per formula unit, formation energy −0.329 eV/atom

Nd4Fe29Si5
Space group P-1 (No. 2), 38 atoms in the conventional cell
Cell: a = 6.432 Å, b = 6.439 Å, c = 12.867 Å, α = 83.12 °, β = 81.74 °, γ = 83.13 °
Nd ×2; neighbours 18 Fe at 2.94–3.39 Å, 1 Si at 3.06 Å, 4 Nd at 3.85–4.99 Å
Nd ×2; neighbours 17 Fe at 2.92–3.28 Å, 2 Si at 3.10–3.45 Å, 4 Nd at 3.85–5.00 Å
Fe ×2; neighbours 2 Si at 2.48–2.74 Å, 8 Fe at 2.48–3.10 Å, 2 Nd at 2.92–2.96 Å
Fe ×2; neighbours 9 Fe at 2.46–3.27 Å, 2 Si at 2.89–2.95 Å, 2 Nd at 2.97 Å
Fe ×2; neighbours 2 Si at 2.46–2.75 Å, 8 Fe at 2.48–3.17 Å, 2 Nd at 2.94–2.96 Å
Fe ×2; neighbours 9 Fe at 2.47–3.17 Å, 2 Si at 2.89–2.97 Å, 2 Nd at 2.95–2.98 Å
Fe ×2; neighbours 8 Fe at 2.43–2.75 Å, 2 Si at 2.59 Å, 2 Nd at 3.07–3.11 Å
Fe ×2; neighbours 8 Fe at 2.44–2.77 Å, 2 Si at 2.53 Å, 2 Nd at 3.10–3.13 Å
Fe ×2; neighbours 8 Fe at 2.42–2.60 Å, 1 Si at 2.56 Å, 3 Nd at 3.13–3.26 Å
Fe ×2; neighbours 2 Si at 2.36–2.66 Å, 7 Fe at 2.45–2.60 Å, 3 Nd at 3.19–3.25 Å
Fe ×2; neighbours 2 Si at 2.38–2.64 Å, 7 Fe at 2.46–2.61 Å, 3 Nd at 3.17–3.25 Å
Fe ×2; neighbours 8 Fe at 2.40–2.58 Å, 1 Si at 2.57 Å, 3 Nd at 3.15–3.25 Å
Fe ×2; neighbours 8 Fe at 2.47–2.75 Å, 1 Si at 2.50 Å, 3 Nd at 2.95–3.28 Å
Fe ×2; neighbours 8 Fe at 2.45–2.77 Å, 1 Si at 2.64 Å, 3 Nd at 2.97–3.28 Å
Fe ×2; neighbours 8 Fe at 2.43–2.48 Å, 2 Si at 2.47–2.57 Å, 2 Nd at 3.27 Å
Fe ×1; neighbours 8 Fe at 2.44–2.48 Å, 2 Si at 2.47 Å, 2 Nd at 3.25 Å
Fe ×1; neighbours 8 Fe at 2.43–2.46 Å, 2 Si at 2.58 Å, 2 Nd at 3.30 Å
Fe ×1; neighbours 8 Fe at 2.40–2.48 Å, 2 Si at 2.61 Å, 2 Nd at 3.39 Å
Si ×1; neighbours 8 Fe at 2.36–2.48 Å, 2 Nd at 3.45 Å
Si ×2; neighbours 1 Si at 2.52 Å, 12 Fe at 2.56–2.97 Å, 1 Nd at 3.06 Å
Si ×2; neighbours 9 Fe at 2.47–2.75 Å, 1 Si at 2.51 Å, 1 Nd at 3.10 Å
Volume 520.7 Å³ per formula unit, formation energy −0.039 eV/atom

---

Polymorphs of NdFeSi (±1.9 kJ/mol)

1) P4/nmm, 56.0 Å³ per formula unit, energy above the lowest 0.0 kJ/mol; a = 4.077 Å, c = 6.738 Å; origin choice 2
   Nd (0.750, 0.750, 0.682): 4 Fe at 2.96 Å, 6 Si at 3.04–3.43 Å, 8 Nd at 3.78–4.08 Å
   Fe (0.250, 0.750, 0.000): 4 Si at 2.35 Å, 4 Fe at 2.88 Å, 4 Nd at 2.96 Å
   Si (0.250, 0.250, 0.827): 4 Fe at 2.35 Å, 6 Nd at 3.04–3.43 Å

2) Cmcm, 53.1 Å³ per formula unit, energy above the lowest 70.3 kJ/mol; a = 3.927 Å, b = 10.232 Å, c = 5.285 Å
   Nd (0.500, 0.716, 0.750): 5 Fe at 2.77–3.11 Å, 6 Si at 3.20–3.24 Å, 6 Nd at 3.37–3.93 Å
   Fe (0.500, 0.555, 0.250): 4 Si at 2.43 Å, 5 Nd at 2.77–3.11 Å, 2 Fe at 2.87 Å
   Si (0.000, 0.500, 0.500): 4 Fe at 2.43 Å, 2 Si at 2.64 Å, 6 Nd at 3.20–3.24 Å

---

Crystal structures (±0.03 eV per atom)

Sr2NdFe3O9
Space group P-3c1 (No. 165), 30 atoms in the conventional cell
Cell: a = 5.442 Å, c = 13.173 Å
Sr ×4 at 0.6667 0.3333 0.4175; neighbours 12 O at 2.54–2.91 Å
Nd ×2 at 0.0000 0.0000 0.7500; neighbours 12 O at 2.42–3.02 Å
Fe ×4 at 0.6667 0.3333 0.6659; neighbours 6 O at 1.92–1.95 Å
Fe ×2 at 0.0000 0.0000 0.0000; neighbours 6 O at 1.93 Å
O ×12 at 0.8027 0.1289 0.0870; neighbours 2 Fe at 1.92 Å, 3 Sr at 2.54–2.91 Å, 1 Nd at 2.65 Å
O ×6 at 0.4451 0.4451 0.7500; neighbours 2 Fe at 1.95 Å, 2 Nd at 2.42–3.02 Å, 2 Sr at 2.72 Å
Volume 169.0 Å³ per formula unit, formation energy -36.72 eV per formula unit

SrNdFeO4
Space group I4mm (No. 107), 14 atoms in the conventional cell
Cell: a = 3.833 Å, c = 12.397 Å
Sr ×2 at 0.5000 0.5000 0.8571; neighbours 9 O at 2.36–2.74 Å
Nd ×2 at 0.0000 0.0000 0.6406; neighbours 9 O at 2.29–2.73 Å
Fe ×2 at 0.0000 0.0000 0.9956; neighbours 6 O at 1.92–2.12 Å
O ×2 at 0.5000 0.5000 0.6666; neighbours 1 Fe at 2.12 Å, 1 Sr at 2.36 Å, 4 Nd at 2.73 Å
O ×2 at 0.0000 0.0000 0.8253; neighbours 1 Fe at 2.11 Å, 1 Nd at 2.29 Å, 4 Sr at 2.74 Å
O ×4 at 0.0000 0.5000 0.5074; neighbours 2 Fe at 1.92 Å, 2 Nd at 2.53 Å, 2 Sr at 2.67 Å
Volume 91.1 Å³ per formula unit, formation energy -20.28 eV per formula unit

Nd2FeVO6
Space group P2_1/c (No. 14), 20 atoms in the conventional cell
Cell: a = 5.415 Å, b = 5.591 Å, c = 9.410 Å, β = 125.15 °
Nd ×4 at 0.7632 0.5556 0.2503; neighbours 10 O at 2.33–3.30 Å
V ×2 at 0.5000 0.5000 0.5000; neighbours 6 O at 1.98–2.01 Å
Fe ×2 at 0.0000 0.5000 0.0000; neighbours 6 O at 2.00–2.03 Å
O ×4 at 0.2538 0.7051 0.9526; neighbours 1 V at 2.00 Å, 1 Fe at 2.03 Å, 3 Nd at 2.36–2.69 Å
O ×4 at 0.1527 0.2967 0.4524; neighbours 1 V at 2.01 Å, 1 Fe at 2.02 Å, 3 Nd at 2.35–2.69 Å
O ×4 at 0.3419 0.4744 0.2512; neighbours 1 V at 1.98 Å, 1 Fe at 2.00 Å, 4 Nd at 2.33–3.30 Å
Volume 116.5 Å³ per formula unit, formation energy -30.39 eV per formula unit

---

Nd6Fe13L (I4/mcm), L = Al, Ga, In and Tl (±0.05 eV/atom)

| compound | a (Å) | c (Å) | volume per formula unit (Å³) | L–Nd distance (Å) | formation energy from the elements (eV/atom) |
| --- | --- | --- | --- | --- | --- |
| Nd6Fe13Al | 8.039 | 22.881 | 369.7 | 3.23 | -0.031 |
| Nd6Fe13Ga | 8.023 | 22.678 | 365.0 | 3.18 | -0.060 |
| Nd6Fe13In | 8.046 | 23.178 | 375.1 | 3.32 | -0.059 |
| Nd6Fe13Tl | 8.039 | 23.182 | 374.5 | 3.32 | -0.061 |